Crystal structures (computed, ±0.05 eV per atom)

### Bi2BO5
Space group P1 (No. 1), 16 atoms in the conventional cell
Cell: a = 5.298 Å, b = 5.534 Å, c = 7.288 Å, α = 87.30 °, β = 68.88 °, γ = 88.32 °
Bi ×1 at 0.0700 0.7479 0.2965; neighbours 7 O at 2.28–2.65 Å
Bi ×1 at 0.5821 0.3079 0.3311; neighbours 7 O at 2.21–2.91 Å
Bi ×1 at 0.9273 0.2497 0.6782; neighbours 7 O at 2.08–2.27 Å
Bi ×1 at 0.3854 0.7956 0.7021; neighbours 8 O at 2.24–2.92 Å
B ×1 at 0.3287 0.3335 0.9689; neighbours 3 O at 1.36–1.44 Å
B ×1 at 0.6840 0.8364 0.0149; neighbours 3 O at 1.37–1.39 Å
O ×1 at 0.7029 0.7400 0.1865; neighbours 1 B at 1.37 Å, 2 Bi at 2.36–2.57 Å
O ×1 at 0.1759 0.3778 0.1607; neighbours 1 B at 1.37 Å, 2 Bi at 2.28–2.86 Å
O ×1 at 0.7418 0.5119 0.5185; neighbours 4 Bi at 2.21–2.45 Å
O ×1 at 0.7282 0.0399 0.5357; neighbours 4 Bi at 2.12–2.60 Å
O ×1 at 0.2249 0.5196 0.5080; neighbours 4 Bi at 2.19–2.49 Å
O ×1 at 0.2500 0.0425 0.4971; neighbours 4 Bi at 2.09–2.65 Å
O ×1 at 0.2385 0.2927 0.8210; neighbours 1 B at 1.36 Å, 3 Bi at 2.27–2.92 Å
O ×1 at 0.9116 0.9103 0.8566; neighbours 1 B at 1.39 Å, 2 Bi at 2.22–2.43 Å
O ×1 at 0.4353 0.8759 0.9997; neighbours 1 B at 1.37 Å, 2 Bi at 2.34–2.42 Å
O ×1 at 0.6134 0.3677 0.9245; neighbours 1 B at 1.44 Å, 2 Bi at 2.08–2.91 Å
Volume 99.5 Å³ per formula unit, formation energy -12.31 eV per formula unit

---

### K2MgGd2Mo4O16
Space group P1 (No. 1), 25 atoms in the conventional cell
Cell: a = 7.369 Å, b = 7.484 Å, c = 7.970 Å, α = 112.72 °, β = 95.15 °, γ = 117.07 °
K ×1 at 0.5873 0.7773 0.8446; neighbours 12 O at 2.71–3.43 Å
K ×1 at 0.4164 0.2386 0.1950; neighbours 10 O at 2.67–3.36 Å
Gd ×1 at 0.9795 0.7132 0.1696; neighbours 7 O at 2.28–2.52 Å
Gd ×1 at 0.0369 0.2963 0.8430; neighbours 7 O at 2.15–2.55 Å
Mg ×1 at 0.8604 0.9461 0.4573; neighbours 4 O at 1.89–1.93 Å
Mo ×1 at 0.0608 0.7341 0.6846; neighbours 6 O at 1.74–2.62 Å
Mo ×1 at 0.9449 0.2744 0.3140; neighbours 6 O at 1.72–2.40 Å
Mo ×1 at 0.4360 0.7555 0.3324; neighbours 6 O at 1.72–2.69 Å
Mo ×1 at 0.5316 0.2327 0.6725; neighbours 6 O at 1.73–2.48 Å
O ×1 at 0.3370 0.9234 0.7535; neighbours 2 Mo at 1.74–2.48 Å, 2 K at 2.71–3.20 Å
O ×1 at 0.6714 0.0868 0.2463; neighbours 2 Mo at 1.72–2.69 Å, 2 K at 2.67–2.93 Å
O ×1 at 0.3215 0.5507 0.4033; neighbours 2 Mo at 1.72–2.40 Å, 2 K at 2.72–3.20 Å
O ×1 at 0.6526 0.4323 0.5961; neighbours 2 Mo at 1.73–2.62 Å, 2 K at 2.86–2.91 Å
O ×1 at 0.2464 0.6454 0.0859; neighbours 1 Mo at 1.92 Å, 2 Gd at 2.20–2.34 Å, 1 K at 3.33 Å
O ×1 at 0.7501 0.3601 0.8948; neighbours 1 Mo at 1.85 Å, 2 Gd at 2.33–2.41 Å
O ×1 at 0.9650 0.9177 0.6653; neighbours 1 Mo at 1.85 Å, 1 Mg at 1.89 Å, 1 Gd at 2.39 Å, 1 K at 3.18 Å
O ×1 at 0.0412 0.0728 0.3238; neighbours 1 Mg at 1.92 Å, 1 Mo at 1.96 Å, 1 Gd at 2.28 Å, 1 K at 2.93 Å
O ×1 at 0.9552 0.5722 0.3886; neighbours 2 Mo at 2.03–2.06 Å, 1 Gd at 2.34 Å, 1 K at 3.36 Å
O ×1 at 0.0452 0.4455 0.6144; neighbours 2 Mo at 1.96–2.09 Å, 1 Gd at 2.47 Å, 1 K at 3.41 Å
O ×1 at 0.3294 0.9674 0.4242; neighbours 2 Mo at 1.95–2.00 Å, 1 Gd at 2.45 Å, 1 K at 3.12 Å
O ×1 at 0.6751 0.0316 0.5760; neighbours 1 Mg at 1.93 Å, 2 Mo at 2.03–2.16 Å, 1 Gd at 2.55 Å, 1 K at 3.30 Å
O ×1 at 0.0199 0.7719 0.9079; neighbours 1 Mo at 1.77 Å, 1 Gd at 2.31 Å, 2 K at 3.05–3.20 Å
O ×1 at 0.9820 0.2150 0.0717; neighbours 1 Mo at 1.88 Å, 1 Gd at 2.15 Å, 2 K at 2.88–3.17 Å
O ×1 at 0.6381 0.6811 0.2286; neighbours 1 Mg at 1.91 Å, 1 Mo at 1.96 Å, 1 Gd at 2.52 Å, 2 K at 2.83–3.43 Å
O ×1 at 0.3554 0.3079 0.7708; neighbours 1 Mo at 1.77 Å, 1 Gd at 2.44 Å, 1 K at 2.89 Å
Volume 341.6 Å³ per formula unit, formation energy -60.48 eV per formula unit

---

### HAsTeO5
Space group P2_1/c (No. 14), 32 atoms in the conventional cell
Cell: a = 6.267 Å, b = 4.694 Å, c = 13.848 Å, β = 94.03 °
Te ×4 at 0.6442 0.3489 0.8227; neighbours 5 O at 1.88–2.36 Å
As ×4 at 0.8530 0.1580 0.6146; neighbours 4 O at 1.66–1.72 Å
H ×4 at 0.7496 0.5944 0.5562; neighbours 1 O at 1.00 Å
O ×4 at 0.1050 0.0712 0.5965; neighbours 1 As at 1.67 Å, 1 Te at 2.14 Å
O ×4 at 0.8603 0.3238 0.7253; neighbours 1 As at 1.72 Å, 1 Te at 1.98 Å
O ×4 at 0.5657 0.7246 0.7883; neighbours 2 Te at 1.88–2.04 Å
O ×4 at 0.6862 0.8830 0.6054; neighbours 1 As at 1.66 Å, 1 Te at 2.36 Å
O ×4 at 0.7664 0.3987 0.5291; neighbours 1 H at 1.00 Å, 1 As at 1.70 Å
Volume 101.6 Å³ per formula unit, formation energy -9.91 eV per formula unit

---

### Ni3OF5
Space group Pm (No. 6), 18 atoms in the conventional cell
Cell: a = 6.527 Å, b = 3.044 Å, c = 10.307 Å, β = 108.38 °
Ni ×1 at 0.0086 0.0000 0.0039; neighbours 1 O at 1.92 Å, 5 F at 2.00–2.02 Å
Ni ×1 at 0.4839 0.5000 0.9964; neighbours 2 O at 1.94 Å, 4 F at 1.99–2.05 Å
Ni ×1 at 0.8349 0.5000 0.6689; neighbours 6 F at 1.98 Å
Ni ×1 at 0.6681 0.0000 0.3326; neighbours 6 F at 1.97–2.00 Å
Ni ×1 at 0.3283 0.0000 0.6537; neighbours 2 O at 1.92 Å, 4 F at 1.99–2.04 Å
Ni ×1 at 0.1719 0.5000 0.3420; neighbours 1 O at 1.88 Å, 5 F at 1.99 Å
O ×1 at 0.2999 0.0000 0.9991; neighbours 3 Ni at 1.92–1.94 Å
O ×1 at 0.2682 0.5000 0.5340; neighbours 3 Ni at 1.88–1.92 Å
F ×1 at 0.9322 0.5000 0.8712; neighbours 3 Ni at 1.98–2.00 Å
F ×1 at 0.3641 0.0000 0.3306; neighbours 3 Ni at 1.98–2.00 Å
F ×1 at 0.6971 0.0000 1.0000; neighbours 3 Ni at 2.02–2.05 Å
F ×1 at 0.0323 0.0000 0.6705; neighbours 3 Ni at 1.99 Å
F ×1 at 0.3990 0.5000 0.7932; neighbours 3 Ni at 1.99–2.04 Å
F ×1 at 0.7341 0.5000 0.4652; neighbours 3 Ni at 1.99 Å
F ×1 at 0.6024 0.5000 0.2013; neighbours 3 Ni at 1.99–2.01 Å
F ×1 at 0.9707 0.0000 0.3339; neighbours 3 Ni at 1.97–1.99 Å
F ×1 at 0.6386 0.0000 0.6666; neighbours 3 Ni at 1.98 Å
F ×1 at 0.0657 0.5000 0.1369; neighbours 3 Ni at 2.00 Å
Volume 97.2 Å³ per formula unit, formation energy -17.46 eV per formula unit

---

Crystal structure (±0.03 eV per atom)

Li3CoMnO5
Space group P-1 (No. 2), 20 atoms in the conventional cell
Cell: a = 4.851 Å, b = 5.731 Å, c = 6.358 Å, α = 103.97 °, β = 96.83 °, γ = 106.94 °
Li ×2 at 0.8975 0.7904 0.3122; neighbours 6 O at 1.95–2.18 Å
Li ×2 at 0.6972 0.4013 0.8868; neighbours 6 O at 2.03–2.17 Å
Li ×1 at 0.5000 0.0000 0.5000; neighbours 6 O at 2.07–2.11 Å
Li ×1 at 0.5000 0.5000 0.5000; neighbours 6 O at 2.02 Å
Mn ×2 at 0.6958 0.8910 0.8908; neighbours 6 O at 1.83–1.98 Å
Co ×2 at 0.0988 0.6973 0.6964; neighbours 6 O at 1.88–1.96 Å
O ×2 at 0.9981 0.7692 0.9884; neighbours 2 Mn at 1.90–1.98 Å, 1 Co at 1.95 Å, 3 Li at 2.08–2.17 Å
O ×2 at 0.8223 0.3658 0.5912; neighbours 2 Co at 1.88 Å, 4 Li at 1.95–2.11 Å
O ×2 at 0.1903 0.1494 0.3770; neighbours 1 Mn at 1.83 Å, 1 Co at 1.93 Å, 4 Li at 2.03–2.10 Å
O ×2 at 0.4041 0.5786 0.8059; neighbours 1 Mn at 1.84 Å, 1 Co at 1.93 Å, 4 Li at 2.03–2.08 Å
O ×2 at 0.5964 0.9659 0.1879; neighbours 2 Mn at 1.91–1.98 Å, 1 Co at 1.96 Å, 3 Li at 2.07–2.18 Å
Volume 80.3 Å³ per formula unit, formation energy -19.95 eV per formula unit